# Crystal structures (calculated, machine-learned potential, ±0.05 eV/atom)

### Li11Fe6F29
Space group P1 (No. 1), 46 atoms in the conventional cell
Cell: a = 5.225 Å, b = 7.199 Å, c = 13.495 Å, α = 89.36 °, β = 81.93 °, γ = 85.76 °
Li ×1 at 0.5926 0.4455 0.8847
Li ×1 at 0.1689 0.6451 0.7850
Li ×1 at 0.6339 0.9381 0.6591
Li ×1 at 0.5374 0.3755 0.6790
Li ×1 at 0.2397 0.0981 0.5446
Li ×1 at 0.7550 0.8960 0.4603
Li ×1 at 0.4191 0.5279 0.2921
Li ×1 at 0.3347 0.0153 0.3454
Li ×1 at 0.8986 0.4021 0.1824
Li ×1 at 0.4461 0.6017 0.0896
Li ×1 at 0.9759 0.0838 0.0080
Fe ×1 at 0.5693 0.8782 0.8867
Fe ×1 at 0.0442 0.2229 0.8010
Fe ×1 at 0.2423 0.6527 0.5263
Fe ×1 at 0.7952 0.2966 0.4515
Fe ×1 at 0.9361 0.8110 0.2006
Fe ×1 at 0.4226 0.1503 0.1445
F ×1 at 0.8966 0.7513 0.8715
F ×1 at 0.4541 0.6591 0.9559
F ×1 at 0.8490 0.2776 0.9269
F ×1 at 0.7624 0.0528 0.7886
F ×1 at 0.2412 0.0425 0.8828
F ×1 at 0.4759 0.7811 0.7676
F ×1 at 0.8132 0.4134 0.7563
F ×1 at 0.2993 0.3957 0.8220
F ×1 at 0.2524 0.1520 0.6802
F ×1 at 0.2490 0.5528 0.6555
F ×1 at 0.9293 0.8008 0.5661
F ×1 at 0.4297 0.8633 0.5576
F ×1 at 0.7398 0.2009 0.5902
F ×1 at 0.0861 0.4314 0.4832
F ×1 at 0.5772 0.5058 0.5040
F ×1 at 0.3102 0.7236 0.3901
F ×1 at 0.5336 0.1267 0.4354
F ×1 at 0.0385 0.0826 0.4341
F ×1 at 0.7732 0.3873 0.3217
F ×1 at 0.8290 0.8037 0.3373
F ×1 at 0.1608 0.5849 0.1911
F ×1 at 0.6636 0.6570 0.1820
F ×1 at 0.3185 0.2686 0.2697
F ×1 at 0.2495 0.9437 0.2169
F ×1 at 0.7234 0.0458 0.1991
F ×1 at 0.0373 0.8545 0.0646
F ×1 at 0.1232 0.2371 0.0920
F ×1 at 0.6037 0.3567 0.1007
F ×1 at 0.5689 0.0065 0.0162
Volume 501.1 Å³ per formula unit, formation energy -2.836 eV/atom

### Ho2Ti3Si4
Space group P4_12_12 (No. 92), 36 atoms in the conventional cell
Cell: a = 6.997 Å, c = 12.863 Å
Ho ×8 at 0.8410 0.5023 0.4668
Ti ×4 at 0.8271 0.8271 0.0000
Ti ×8 at 0.6516 0.5059 0.8754
Si ×8 at 0.7035 0.6323 0.6832
Si ×8 at 0.7918 0.4538 0.0646
Volume 157.4 Å³ per formula unit, formation energy -0.847 eV/atom
Same arrangement of atoms: U2Nb3Si4, Tb2Ti3Si4, Sc2V3Si4, Tb2Hf3Si4

### Lu2Ni14Ga3
Space group P6_3/mmc (No. 194), 38 atoms in the conventional cell
Cell: a = 8.277 Å, c = 8.078 Å
Lu ×2 at 0.0000 0.0000 0.7500
Lu ×2 at 0.6667 0.3333 0.2500
Ga ×6 at 0.5000 0.0000 0.0000
Ni ×4 at 0.6667 0.3333 0.8963
Ni ×12 at 0.3641 0.0390 0.7500
Ni ×12 at 0.8351 0.6702 0.0222
Volume 239.6 Å³ per formula unit, formation energy -0.372 eV/atom
Same arrangement of atoms: Y2Co14Cu3, Y2Co14Al3, Ho2Mn3Co14


# Crystal structure (±0.7 kcal/mol per atom)

### PrCr2O6
Space group P2_1 (No. 4), 18 atoms in the conventional cell
Cell: a = 5.677 Å, b = 5.640 Å, c = 6.941 Å, β = 90.90 °
Pr ×2 at 0.7620 0.9803 0.6821; neighbours 10 O at 2.30–3.23 Å
Cr ×2 at 0.2502 0.9835 0.4987; neighbours 6 O at 1.96–2.01 Å
Cr ×2 at 0.2810 0.0970 0.9823; neighbours 4 O at 1.62–1.70 Å
O ×2 at 0.2422 0.0234 0.2176; neighbours 2 Cr at 1.70–1.96 Å, 2 Pr at 2.67–3.14 Å
O ×2 at 0.4988 0.2360 0.5129; neighbours 2 Cr at 2.00 Å, 2 Pr at 2.37–2.42 Å
O ×2 at 0.5558 0.1693 0.9615; neighbours 1 Cr at 1.62 Å, 1 Pr at 2.52 Å
O ×2 at 0.1399 0.3452 0.9674; neighbours 1 Cr at 1.62 Å, 1 Pr at 2.60 Å
O ×2 at 0.0026 0.2370 0.5191; neighbours 2 Cr at 2.00 Å, 2 Pr at 2.30–2.38 Å
O ×2 at 0.7909 0.4392 0.2191; neighbours 2 Cr at 1.70–1.99 Å, 2 Pr at 2.63–3.23 Å
Volume 111.1 Å³ per formula unit, formation energy −482 kcal/mol